Crystal structures (computed, machine-learned potential, ±1.2 kcal/mol per atom)

### DyCrSb3
Space group Pbcm (No. 57), 20 atoms in the conventional cell
Cell: a = 12.580 Å, b = 6.117 Å, c = 5.985 Å
Dy ×4 at 0.6884 0.0049 0.2500; neighbours 9 Sb at 3.15–3.27 Å, 2 Cr at 3.46 Å, 4 Dy at 4.24–4.32 Å
Cr ×4 at 0.0971 0.2500 0.0000; neighbours 6 Sb at 2.69–2.72 Å, 2 Cr at 2.99 Å, 2 Dy at 3.46 Å
Sb ×4 at 0.4979 0.2500 0.0000; neighbours 4 Sb at 2.99–3.06 Å, 4 Dy at 3.19 Å
Sb ×4 at 0.9334 0.1093 0.2500; neighbours 4 Cr at 2.69 Å, 1 Sb at 3.13 Å, 1 Dy at 3.15 Å
Sb ×4 at 0.7705 0.4968 0.2500; neighbours 2 Cr at 2.72 Å, 1 Sb at 3.13 Å, 4 Dy at 3.17–3.27 Å
Volume 115.1 Å³ per formula unit, formation energy -64 kcal/mol

### DyCrSe3
Space group Pnma (No. 62), 20 atoms in the conventional cell
Cell: a = 7.960 Å, b = 3.866 Å, c = 13.322 Å
Dy ×4 at 0.4059 0.2500 0.1718; neighbours 9 Se at 2.96–3.22 Å
Cr ×4 at 0.1602 0.2500 0.9498; neighbours 6 Se at 2.48–2.55 Å
Se ×4 at 0.0138 0.2500 0.1138; neighbours 3 Cr at 2.48–2.53 Å, 2 Dy at 2.98–3.22 Å
Se ×4 at 0.1540 0.2500 0.5073; neighbours 2 Cr at 2.55 Å, 3 Dy at 2.96–3.10 Å
Se ×4 at 0.3111 0.2500 0.7869; neighbours 1 Cr at 2.48 Å, 4 Dy at 3.01 Å
Volume 102.5 Å³ per formula unit, formation energy -165 kcal/mol

### Dy4CrSe7
Space group Cm (No. 8), 24 atoms in the conventional cell
Cell: a = 12.981 Å, b = 3.954 Å, c = 11.866 Å, β = 106.41 °
Dy ×2 at 0.8157 0.5000 0.2208; neighbours 8 Se at 2.83–3.36 Å
Dy ×2 at 0.6976 0.0000 0.8068; neighbours 7 Se at 2.83–3.05 Å
Dy ×2 at 0.5078 0.5000 0.0067; neighbours 6 Se at 2.77–2.83 Å
Dy ×2 at 0.8802 0.0000 0.5642; neighbours 6 Se at 2.76–2.90 Å
Cr ×2 at 0.6118 0.5000 0.4254; neighbours 6 Se at 2.53–2.75 Å
Se ×2 at 0.7480 0.5000 0.6360; neighbours 1 Cr at 2.62 Å, 4 Dy at 2.90–3.03 Å
Se ×2 at 0.7244 0.0000 0.3511; neighbours 2 Cr at 2.75 Å, 3 Dy at 2.76–2.96 Å
Se ×2 at 0.6707 0.0000 0.0537; neighbours 5 Dy at 2.83–3.05 Å
Se ×2 at 0.8458 0.5000 0.9486; neighbours 5 Dy at 2.83–3.36 Å
Se ×2 at 0.9728 0.0000 0.2265; neighbours 1 Cr at 2.53 Å, 3 Dy at 2.77–2.83 Å
Se ×2 at 0.5373 0.5000 0.7825; neighbours 4 Dy at 2.79–2.83 Å
Se ×2 at 0.9879 0.5000 0.4777; neighbours 2 Cr at 2.73 Å, 3 Dy at 2.78–3.23 Å
Volume 292.1 Å³ per formula unit, formation energy -520 kcal/mol

### DyCr2Si2
Space group I4/mmm (No. 139), 10 atoms in the conventional cell
Cell: a = 3.870 Å, c = 10.681 Å
Dy ×2 at 0.5000 0.5000 0.5000; neighbours 8 Si at 2.99 Å, 8 Cr at 3.30 Å, 4 Dy at 3.87 Å
Cr ×4 at 0.5000 0.0000 0.7500; neighbours 4 Si at 2.43 Å, 4 Cr at 2.74 Å, 4 Dy at 3.30 Å
Si ×4 at 0.5000 0.5000 0.8869; neighbours 1 Si at 2.42 Å, 4 Cr at 2.43 Å, 4 Dy at 2.99 Å
Volume 80.0 Å³ per formula unit, formation energy -55 kcal/mol
Same arrangement of atoms: EuZn2Ga2, TmMn2Si2, TbMn2Ge2, UCr2Si2


ErCr2Fe10
Space group Immm (No. 71), 26 atoms in the conventional cell
Cell: a = 4.709 Å, b = 8.358 Å, c = 8.434 Å
Er ×2 at 0.0000 0.0000 0.0000; neighbours 18 Fe at 2.98–3.19 Å, 2 Cr at 3.11 Å, 2 Er at 4.71 Å
Cr ×4 at 0.0000 0.0000 0.3682; neighbours 1 Cr at 2.22 Å, 12 Fe at 2.60–2.86 Å, 1 Er at 3.11 Å
Fe ×4 at 0.0000 0.7179 0.5000; neighbours 8 Fe at 2.43–2.66 Å, 2 Cr at 2.61 Å, 2 Er at 2.98 Å
Fe ×4 at 0.5000 0.0000 0.7708; neighbours 8 Fe at 2.40–2.66 Å, 2 Cr at 2.63 Å, 2 Er at 3.05 Å
Fe ×8 at 0.2500 0.7500 0.7500; neighbours 8 Fe at 2.35–2.58 Å, 2 Cr at 2.60 Å, 2 Er at 3.19 Å
Fe ×4 at 0.5000 0.1427 0.5000; neighbours 9 Fe at 2.39–2.63 Å, 4 Cr at 2.86 Å, 1 Er at 2.99 Å
Volume 166.0 Å³ per formula unit, formation energy 15 kcal/mol

ErCr6Ge6
Space group P6/mmm (No. 191), 13 atoms in the conventional cell
Cell: a = 5.113 Å, c = 8.256 Å
Er ×1 at 0.0000 0.0000 0.0000; neighbours 8 Ge at 2.86–2.95 Å, 12 Cr at 3.29 Å
Cr ×6 at 0.5000 0.5000 0.7499; neighbours 6 Ge at 2.54–2.68 Å, 4 Cr at 2.56 Å, 2 Er at 3.29 Å
Ge ×2 at 0.6667 0.3333 0.0000; neighbours 6 Cr at 2.54 Å, 3 Er at 2.95 Å
Ge ×2 at 0.6667 0.3333 0.5000; neighbours 6 Cr at 2.54 Å
Ge ×2 at 0.0000 0.0000 0.6532; neighbours 1 Ge at 2.53 Å, 6 Cr at 2.68 Å, 1 Er at 2.86 Å
Volume 187.0 Å³ per formula unit, formation energy -71 kcal/mol
Same arrangement of atoms: ErFe6Ge6, HfFe6Ge6, MgCo6Ge6, YCr6Ge6

ErCrGeO5
Space group Pbam (No. 55), 32 atoms in the conventional cell
Cell: a = 7.303 Å, b = 8.366 Å, c = 5.658 Å
Er ×4 at 0.3561 0.3265 0.0000; neighbours 8 O at 2.27–2.49 Å
Cr ×4 at 0.0000 0.5000 0.7490; neighbours 6 O at 1.94–1.98 Å
Ge ×4 at 0.1146 0.1443 0.5000; neighbours 5 O at 1.73–1.90 Å
O ×8 at 0.1067 0.2827 0.7496; neighbours 1 Ge at 1.83 Å, 1 Cr at 1.98 Å, 2 Er at 2.34–2.49 Å
O ×4 at 0.3395 0.0773 0.5000; neighbours 1 Ge at 1.73 Å, 2 Cr at 1.94 Å
O ×4 at 0.3291 0.0561 0.0000; neighbours 2 Cr at 1.95 Å, 2 Er at 2.27–2.35 Å
O ×4 at 0.0000 0.0000 0.7132; neighbours 2 Ge at 1.90 Å, 2 Er at 2.42 Å
Volume 86.4 Å³ per formula unit, formation energy -516 kcal/mol